Relaxed crystal structures (calculated, ±1.2 kcal/mol per atom)

CoNd3GaS7
Space group P6_3 (No. 173), 24 atoms in the conventional cell
Cell: a = 9.828 Å, c = 6.021 Å
Nd ×6 at 0.6263 0.8511 0.6835
Ga ×2 at 0.6667 0.3333 0.6055
Co ×2 at 0.0000 0.0000 0.9851
S ×6 at 0.4810 0.5715 0.9548
S ×2 at 0.6667 0.3333 0.9755
S ×6 at 0.9041 0.1390 0.7454
Volume 251.8 Å³ per formula unit, formation energy -495 kcal/mol
Same arrangement of atoms: Nd3MnAlS7, BeDy3CrS7, CdGd3AlS7, Pr3AlFeS7

---

CoNd3GaSe7
Space group P6_3 (No. 173), 24 atoms in the conventional cell
Cell: a = 10.181 Å, c = 6.343 Å
Nd ×6 at 0.8440 0.2184 0.1824
Ga ×2 at 0.3333 0.6667 0.1007
Co ×2 at 0.0000 0.0000 0.4877
Se ×6 at 0.5642 0.0848 0.4532
Se ×2 at 0.3333 0.6667 0.4729
Se ×6 at 0.1370 0.2389 0.2513
Volume 284.7 Å³ per formula unit, formation energy -441 kcal/mol

---

CoNiGa2
Space group Cm (No. 8), 8 atoms in the conventional cell
Cell: a = 8.906 Å, b = 2.799 Å, c = 4.093 Å, β = 106.63 °
Ga ×2 at 0.7572 0.5000 0.8180
Ga ×2 at 0.9942 0.5000 0.4347
Co ×2 at 0.9961 0.0000 0.9351
Ni ×2 at 0.7522 0.0000 0.3122
Volume 48.9 Å³ per formula unit, formation energy -29 kcal/mol

---

Co2NiGa
Space group Fm-3m (No. 225), 16 atoms in the conventional cell
Cell: a = 5.658 Å
Ga ×4 at 0.0000 0.0000 0.0000
Co ×8 at 0.7500 0.2500 0.2500
Ni ×4 at 0.5000 0.0000 0.0000
Volume 45.3 Å³ per formula unit, formation energy -12 kcal/mol
Same arrangement of atoms: Mg2CdHg, Mg2GdAg, Yb2RhPd, Sc2OsCd